Crystal structures of CsTbMo2O8 (computed, machine-learned potential, ±7 meV/atom)

A) C2/c, 163.3 Å³ per formula unit, relative energy 19 meV/atom; a = 10.654 Å, b = 10.502 Å, c = 7.685 Å, β = 130.6 °
   Cs (0.000, 0.194, 0.250): 14 O at 2.87–3.94 Å
   Tb (0.000, 0.768, 0.250): 8 O at 2.29–2.65 Å
   Mo (0.807, 0.502, 0.267): 6 O at 1.74–2.39 Å
   O (0.815, 0.429, 0.071): 2 Mo at 1.74–2.39 Å, 2 Cs at 2.87–2.89 Å
   O (0.269, 0.658, 0.369): 1 Mo at 1.83 Å, 2 Tb at 2.42–2.65 Å, 2 Cs at 3.15–3.94 Å
   O (0.025, 0.607, 0.471): 2 Mo at 1.97–2.08 Å, 1 Tb at 2.29 Å, 1 Cs at 3.13 Å
   O (0.633, 0.425, 0.202): 1 Mo at 1.78 Å, 1 Tb at 2.35 Å, 2 Cs at 3.04–3.28 Å

B) Pccm, 189.7 Å³ per formula unit, relative energy 0 meV/atom; a = 5.046 Å, b = 9.423 Å, c = 7.981 Å
   Cs (0.500, 0.000, 0.250): 12 O at 3.07–3.93 Å
   Tb (0.500, 0.500, 0.250): 8 O at 2.31–2.44 Å
   Mo (0.024, 0.696, 0.500): 5 O at 1.71–2.69 Å
   O (0.754, 0.563, 0.500): 2 Mo at 1.85–2.69 Å, 2 Tb at 2.44 Å
   O (0.761, 0.691, 0.176): 1 Mo at 1.78 Å, 1 Tb at 2.31 Å, 1 Cs at 3.25 Å
   O (0.882, 0.861, 0.500): 1 Mo at 1.71 Å, 4 Cs at 3.07–3.93 Å

* * *

Relaxed crystal structure (±0.03 eV/atom)

### Cs3TbF6
Space group Fm-3m (No. 225), 40 atoms in the conventional cell
Cell: a = 9.917 Å
Cs ×4 at 0.0000 0.0000 0.5000; neighbours 6 F at 2.78 Å
Cs ×8 at 0.2500 0.7500 0.2500; neighbours 12 F at 3.52 Å
Tb ×4 at 0.0000 0.5000 0.5000; neighbours 6 F at 2.18 Å
F ×24 at 0.5000 0.5000 0.7799; neighbours 1 Tb at 2.18 Å, 5 Cs at 2.78–3.52 Å
Volume 243.8 Å³ per formula unit, formation energy -3.490 eV/atom
Same arrangement of atoms: Rb3CeCl6, K3CoF6, Rb3AsCl6, K3TbCl6

* * *

Crystal structures of TbCu5 (±0.9 kcal/mol)

A) F-43m, 86.2 Å³ per formula unit, energy above the lowest 0.2 kcal/mol; a = 7.013 Å
   Tb (0.000, 0.500, 0.500): 16 Cu at 2.91–3.04 Å
   Cu (0.250, 0.250, 0.750): 12 Cu at 2.90 Å, 4 Tb at 3.04 Å
   Cu (0.124, 0.624, 0.876): 9 Cu at 2.45–2.90 Å, 3 Tb at 2.91 Å

B) P6/mmm, 88.8 Å³ per formula unit, energy above the lowest 0.0 kcal/mol; a = 5.020 Å, c = 4.069 Å
   Tb (0.000, 0.000, 0.000): 18 Cu at 2.90–3.23 Å, 2 Tb at 4.07 Å
   Cu (0.000, 0.500, 0.500): 8 Cu at 2.50 Å, 4 Tb at 3.23 Å
   Cu (0.333, 0.667, 0.000): 9 Cu at 2.50–2.90 Å, 3 Tb at 2.90 Å

* * *

Relaxed crystal structure (±0.03 eV per atom)

Cu3TbFe4O12
Space group R-3 (No. 148), 60 atoms in the conventional cell
Cell: a = 10.329 Å, c = 6.279 Å
Tb ×3 at 0.0000 0.0000 0.0000
Fe ×3 at 0.0000 0.0000 0.5000
Fe ×9 at 0.1667 0.8333 0.8333
Cu ×9 at 0.1667 0.8333 0.3333
O ×18 at 0.5268 0.3446 0.6568
O ×18 at 0.4081 0.1172 0.4180
Volume 193.4 Å³ per formula unit, formation energy -31.73 eV per formula unit

* * *

Relaxed crystal structure (±0.05 eV/atom)

### TbDyRh2
Space group Fm-3m (No. 225), 16 atoms in the conventional cell
Cell: a = 6.791 Å
Tb ×4 at 0.5000 0.5000 0.0000; neighbours 8 Rh at 2.94 Å, 6 Dy at 3.40 Å, 12 Tb at 4.80 Å
Dy ×4 at 0.5000 0.0000 0.0000; neighbours 8 Rh at 2.94 Å, 6 Tb at 3.40 Å
Rh ×8 at 0.2500 0.2500 0.2500; neighbours 4 Dy at 2.94 Å, 4 Tb at 2.94 Å, 6 Rh at 3.40 Å
Volume 78.3 Å³ per formula unit, formation energy -0.840 eV/atom

* * *

Crystal structures of BaTb2DyO6 (±1.5 kcal/mol)

1) P-1, 149.4 Å³ per formula unit, energy above the lowest 0.0 kcal/mol; a = 5.867 Å, b = 6.049 Å, c = 8.417 Å, α = 89.8 °, β = 89.7 °, γ = 89.6 °
   Ba: 10 O at 2.56–3.52 Å
   Tb: 6 O at 2.15–2.32 Å
   Dy: 8 O at 2.24–3.13 Å
   O: 2 Tb at 2.15–2.32 Å, 1 to 2 Dy at 2.24–3.13 Å, 1 to 2 Ba at 2.56–3.52 Å

2) P1, 155.1 Å³ per formula unit, energy above the lowest 13.8 kcal/mol; a = 4.286 Å, b = 5.984 Å, c = 6.060 Å, α = 91.0 °, β = 91.8 °, γ = 92.7 °
   Ba: 10 O at 2.66–3.49 Å
   Tb: 6 O at 2.11–2.38 Å
   Dy: 5 O at 2.18–2.43 Å
   O: 2 Tb at 2.11–2.38 Å, 0 to 2 Dy at 2.18–2.43 Å, 1 to 2 Ba at 2.66–3.49 Å

3) P1, 151.1 Å³ per formula unit, energy above the lowest 1.6 kcal/mol; a = 8.409 Å, b = 8.415 Å, c = 8.542 Å, α = 89.6 °, β = 89.6 °, γ = 89.6 °
   Ba: 8 to 11 O at 2.56–3.62 Å
   Tb: 6 O at 2.10–2.47 Å
   Dy: 6 to 7 O at 2.27–2.70 Å
   O: 2 Tb at 2.10–2.47 Å, 0 to 2 Dy at 2.27–2.70 Å, 0 to 3 Ba at 2.56–3.62 Å

* * *

Relaxed crystal structures (±5 kJ/mol per atom)

BaTb2DyO6
Space group P1 (No. 1), 40 atoms in the conventional cell
Cell: a = 8.409 Å, b = 8.415 Å, c = 8.542 Å, α = 89.57 °, β = 89.60 °, γ = 89.59 °
Ba ×1 at 0.0039 0.5045 0.4932
Ba ×1 at 0.5054 0.0030 0.9948
Ba ×1 at 0.5272 0.5046 0.0119
Ba ×1 at 0.5028 0.5296 0.5097
Tb ×1 at 0.7671 0.7583 0.2444
Tb ×1 at 0.7594 0.2458 0.2577
Tb ×1 at 0.7566 0.7678 0.7425
Tb ×1 at 0.7516 0.2366 0.7351
Tb ×1 at 0.2368 0.7497 0.2305
Tb ×1 at 0.2418 0.2537 0.2450
Tb ×1 at 0.2434 0.7603 0.7562
Tb ×1 at 0.2563 0.2430 0.7443
Dy ×1 at 0.9992 0.0568 0.9853
Dy ×1 at 0.9919 0.4940 0.9308
Dy ×1 at 0.0572 0.9983 0.4825
Dy ×1 at 0.4946 0.9933 0.4320
O ×1 at 0.8062 0.9976 0.1743
O ×1 at 0.7269 0.5066 0.2960
O ×1 at 0.7667 0.0069 0.8372
O ×1 at 0.8029 0.4936 0.7272
O ×1 at 0.1808 0.0027 0.1921
O ×1 at 0.2810 0.5017 0.3039
O ×1 at 0.2341 0.9959 0.8422
O ×1 at 0.1965 0.5032 0.7250
O ×1 at 0.9974 0.7665 0.3376
O ×1 at 0.9998 0.2318 0.3478
O ×1 at 0.0071 0.8073 0.6759
O ×1 at 0.9996 0.1879 0.6953
O ×1 at 0.5029 0.8017 0.2251
O ×1 at 0.4982 0.1885 0.2309
O ×1 at 0.4936 0.7263 0.7947
O ×1 at 0.5086 0.2786 0.8059
O ×1 at 0.8047 0.6789 0.0039
O ×1 at 0.8271 0.2902 0.9969
O ×1 at 0.6822 0.8080 0.4929
O ×1 at 0.6778 0.1782 0.5073
O ×1 at 0.1741 0.6812 0.9922
O ×1 at 0.1576 0.2879 0.9972
O ×1 at 0.2924 0.8250 0.5033
O ×1 at 0.2865 0.1545 0.4992
Volume 151.1 Å³ per formula unit, formation energy -3384 kJ/mol

---

Mn3Sn8N9
Space group P2_1/c (No. 14), 80 atoms in the conventional cell
Cell: a = 6.346 Å, b = 10.849 Å, c = 18.962 Å, β = 102.35 °
Mn ×4 at 0.0296 0.0982 0.7518
Mn ×4 at 0.3085 0.8462 0.5751
Mn ×4 at 0.2013 0.3275 0.6172
Sn ×4 at 0.9765 0.9126 0.0671
Sn ×4 at 0.9910 0.0912 0.5696
Sn ×4 at 0.2580 0.8303 0.7508
Sn ×4 at 0.2324 0.3330 0.7689
Sn ×4 at 0.2907 0.3193 0.9414
Sn ×4 at 0.4884 0.0892 0.8496
Sn ×4 at 0.4715 0.0677 0.6531
Sn ×4 at 0.6245 0.3242 0.5671
N ×4 at 0.9128 0.4112 0.6046
N ×4 at 0.1804 0.1843 0.8526
N ×4 at 0.2935 0.1649 0.0151
N ×4 at 0.9893 0.9011 0.5472
N ×4 at 0.3312 0.0239 0.7445
N ×4 at 0.5086 0.2651 0.6581
N ×4 at 0.5647 0.2785 0.8248
N ×4 at 0.6746 0.1521 0.5274
N ×4 at 0.7909 0.0075 0.6877
Volume 318.8 Å³ per formula unit, formation energy 502 kJ/mol

---

TbFeGe2O7
Space group C2/m (No. 12), 44 atoms in the conventional cell
Cell: a = 10.769 Å, b = 8.424 Å, c = 6.743 Å, β = 118.39 °
Tb ×4 at 0.5000 0.7171 0.0000
Fe ×4 at 0.5000 0.8043 0.5000
Ge ×4 at 0.7779 0.0000 0.4840
Ge ×4 at 0.2976 0.0000 0.0655
O ×8 at 0.3846 0.8212 0.1710
O ×4 at 0.6302 0.0000 0.5295
O ×4 at 0.6815 0.0000 0.1841
O ×4 at 0.8716 0.0000 0.9736
O ×8 at 0.3872 0.6659 0.5955
Volume 134.5 Å³ per formula unit, formation energy -2541 kJ/mol

---

NaMgTaSiS2O12
Space group Cc (No. 9), 216 atoms in the conventional cell
Cell: a = 14.871 Å, b = 8.649 Å, c = 22.247 Å, β = 90.12 °
Na ×4 at 0.5040 0.5137 0.5076
Na ×4 at 0.7374 0.9578 0.1775
Na ×4 at 0.3496 0.0237 0.8371
Mg ×4 at 0.9854 0.9992 0.6470
Mg ×4 at 0.6587 0.0018 0.3106
Mg ×4 at 0.3357 0.0006 0.9758
Ta ×4 at 0.4967 0.5158 0.3568
Ta ×4 at 0.6676 0.0022 0.0208
Ta ×4 at 0.3337 0.9937 0.6864
Si ×4 at 0.8471 0.8495 0.7470
Si ×4 at 0.5212 0.8649 0.4086
Si ×4 at 0.3387 0.2896 0.0778
S ×4 at 0.1429 0.8639 0.7507
S ×4 at 0.4962 0.7856 0.7504
S ×4 at 0.8092 0.8583 0.4163
S ×4 at 0.6612 0.2888 0.4171
S ×4 at 0.4769 0.8553 0.0818
S ×4 at 0.1899 0.8583 0.0798
O ×4 at 0.5767 0.3852 0.7049
O ×4 at 0.5039 0.6893 0.6984
O ×4 at 0.8816 0.9289 0.6884
O ×4 at 0.4185 0.6075 0.3058
O ×4 at 0.4916 0.3071 0.3069
O ×4 at 0.1096 0.0722 0.3098
O ×4 at 0.7597 0.9185 0.3668
O ×4 at 0.6523 0.1854 0.3676
O ×4 at 0.5642 0.8875 0.3458
O ×4 at 0.5952 0.1029 0.9645
O ×4 at 0.6582 0.8002 0.9756
O ×4 at 0.7786 0.0712 0.9750
O ×4 at 0.4151 0.8587 0.0324
O ×4 at 0.3370 0.1699 0.0266
O ×4 at 0.2236 0.9089 0.0229
O ×4 at 0.2573 0.1184 0.6297
O ×4 at 0.3208 0.8091 0.6438
O ×4 at 0.4378 0.0660 0.6363
O ×4 at 0.1066 0.0694 0.5959
O ×4 at 0.4224 0.6006 0.5824
O ×4 at 0.5065 0.2986 0.5957
O ×4 at 0.9055 0.9119 0.4121
O ×4 at 0.5808 0.3922 0.4197
O ×4 at 0.5078 0.6684 0.4141
O ×4 at 0.7493 0.1010 0.2635
O ×4 at 0.5657 0.1004 0.2529
O ×4 at 0.6749 0.7923 0.2559
O ×4 at 0.5586 0.9513 0.0697
O ×4 at 0.7442 0.8973 0.0757
O ×4 at 0.6790 0.1853 0.0780
O ×4 at 0.4298 0.0508 0.9202
O ×4 at 0.2417 0.1181 0.9150
O ×4 at 0.3077 0.8075 0.9201
O ×4 at 0.2241 0.9645 0.7384
O ×4 at 0.4061 0.8700 0.7486
O ×4 at 0.3566 0.1591 0.7418
Volume 238.5 Å³ per formula unit, formation energy -4031 kJ/mol

---

Li2NiFe3O8
Space group P4_332 (No. 212), 56 atoms in the conventional cell
Cell: a = 8.071 Å
Li ×8 at 0.5032 0.5032 0.5032
Fe ×12 at 0.6199 0.6301 0.1250
Ni ×4 at 0.6250 0.3750 0.8750
O ×24 at 0.6024 0.6245 0.8937
O ×8 at 0.6161 0.1161 0.3839
Volume 131.4 Å³ per formula unit, formation energy -2108 kJ/mol
Same arrangement of atoms: Li2CrTi3O8, Li2Co3TiO8, Li2NiMn3O8, Li2Fe3NbO8

---

Li4Ti3O8
Space group P1 (No. 1), 15 atoms in the conventional cell
Cell: a = 5.820 Å, b = 5.820 Å, c = 5.835 Å, α = 118.62 °, β = 91.71 °, γ = 119.32 °
Li ×1 at 0.4989 0.0128 0.5119
Li ×1 at 0.9976 0.0008 0.4877
Li ×1 at 0.4903 0.4962 0.4879
Li ×1 at 0.0020 0.9959 0.9991
Ti ×1 at 0.0114 0.4934 0.0086
Ti ×1 at 0.5125 0.9961 0.0114
Ti ×1 at 0.9982 0.5251 0.5228
O ×1 at 0.7568 0.4779 0.2353
O ×1 at 0.7496 0.0302 0.7800
O ×1 at 0.7548 0.0342 0.2539
O ×1 at 0.7774 0.4965 0.7371
O ×1 at 0.2405 0.9595 0.7369
O ×1 at 0.2189 0.4985 0.2536
O ×1 at 0.2494 0.9660 0.2154
O ×1 at 0.2416 0.5168 0.7587
Volume 141.9 Å³ per formula unit, formation energy -4200 kJ/mol

* * *

Crystal structures of Tb3Eu (±0.6 kcal/mol)

A) I4/mmm, 132.3 Å³ per formula unit, energy above the lowest 0.0 kcal/mol
   Tb: 8 Tb at 3.60 Å, 4 Eu at 3.60 Å
   Tb: 4 Eu at 3.60 Å, 8 Tb at 3.60 Å
   Eu: 12 Tb at 3.60 Å
B) Pm-3m, 132.3 Å³ per formula unit, energy above the lowest 0.3 kcal/mol
   Tb: 4 Eu at 3.60 Å, 8 Tb at 3.60 Å
   Eu: 12 Tb at 3.60 Å